# Relaxed crystal structures (computed, ±1.2 kcal/mol per atom)

### WTc2Ge
Space group Fm-3m (No. 225), 16 atoms in the conventional cell
Cell: a = 6.127 Å
Tc ×8 at 0.2500 0.2500 0.7500; neighbours 4 Ge at 2.65 Å, 4 W at 2.65 Å, 6 Tc at 3.06 Å
Ge ×4 at 0.0000 0.5000 0.5000; neighbours 8 Tc at 2.65 Å, 6 W at 3.06 Å
W ×4 at 0.0000 0.5000 0.0000; neighbours 8 Tc at 2.65 Å, 6 Ge at 3.06 Å
Volume 57.5 Å³ per formula unit, formation energy -11 kcal/mol

---

### Be3Cd4Si3SeO12
Space group P-43n (No. 218), 46 atoms in the conventional cell
Cell: a = 8.469 Å
Be ×6 at 0.2500 0.5000 0.0000; neighbours 4 O at 1.63 Å
Cd ×8 at 0.3240 0.6760 0.3240; neighbours 3 O at 2.19 Å, 1 Se at 2.58 Å
Si ×6 at 0.7500 0.0000 0.5000; neighbours 4 O at 1.63 Å
Se ×2 at 0.0000 0.0000 0.0000; neighbours 4 Cd at 2.58 Å
O ×24 at 0.8555 0.4302 0.8552; neighbours 1 Si at 1.63 Å, 1 Be at 1.63 Å, 1 Cd at 2.19 Å
Volume 303.7 Å³ per formula unit, formation energy -1348 kcal/mol

---

### CdSnN2
Space group Pna2_1 (No. 33), 16 atoms in the conventional cell
Cell: a = 6.033 Å, b = 7.134 Å, c = 5.695 Å
Cd ×4 at 0.5827 0.8760 0.9968; neighbours 4 N at 2.24–2.27 Å
Sn ×4 at 0.5771 0.3742 0.9994; neighbours 4 N at 2.05 Å
N ×4 at 0.5656 0.3906 0.3597; neighbours 2 Sn at 2.05 Å, 2 Cd at 2.24–2.26 Å
N ×4 at 0.5978 0.8590 0.3941; neighbours 2 Sn at 2.05 Å, 2 Cd at 2.26 Å
Volume 61.3 Å³ per formula unit, formation energy 12 kcal/mol


# Relaxed crystal structures (±0.05 eV/atom)

### K3HoCl6
Space group Fm-3m (No. 225), 40 atoms in the conventional cell
Cell: a = 10.976 Å
K ×8 at 0.7500 0.7500 0.7500
K ×4 at 0.0000 0.5000 0.5000
Ho ×4 at 0.0000 0.0000 0.5000
Cl ×24 at 0.7364 0.5000 0.5000
Volume 330.6 Å³ per formula unit, formation energy -2.364 eV/atom
Same arrangement of atoms: Rb3MoF6, Na3ScF6, K3ScF6, K3MoBr6

### Rb3BN2
Space group P2_1/c (No. 14), 24 atoms in the conventional cell
Cell: a = 6.797 Å, b = 8.840 Å, c = 9.332 Å, β = 110.94 °
Rb ×4 at 0.2541 0.0425 0.9946
Rb ×4 at 0.2480 0.4643 0.8832
Rb ×4 at 0.7568 0.3031 0.8149
B ×4 at 0.2149 0.1768 0.6809
N ×4 at 0.4049 0.1070 0.7288
N ×4 at 0.0263 0.2486 0.6345
Volume 130.9 Å³ per formula unit, formation energy -0.456 eV/atom

### VPO5
Space group P-1 (No. 2), 28 atoms in the conventional cell
Cell: a = 6.952 Å, b = 7.241 Å, c = 7.254 Å, α = 92.61 °, β = 114.49 °, γ = 90.12 °
V ×2 at 0.3015 0.7266 0.5404
V ×2 at 0.7964 0.7755 0.0517
P ×2 at 0.5347 0.0976 0.7658
P ×2 at 0.9732 0.4008 0.2378
O ×2 at 0.7229 0.9793 0.8818
O ×2 at 0.6022 0.2512 0.6680
O ×2 at 0.5008 0.6456 0.7138
O ×2 at 0.3557 0.9782 0.6015
O ×2 at 0.1619 0.5070 0.4008
O ×2 at 0.4506 0.1873 0.9126
O ×2 at 0.0385 0.3003 0.0856
O ×2 at 0.9730 0.8620 0.2541
O ×2 at 0.2066 0.4675 0.8744
O ×2 at 0.8909 0.2577 0.3379
Volume 83.0 Å³ per formula unit, formation energy -2.408 eV/atom